## Solid-state reactions, energies at 0 K (computed)

AlBr3 + LaI3 -> AlI3 + LaBr3
Formation energies (eV): AlBr3 -5.15; LaI3 -6.98; AlI3 -3.14; LaBr3 -9.17.
ΔE = 1×(-3.14) + 1×(-9.17) − 1×(-5.15) − 1×(-6.98) = -0.18 ± 0.06 eV

6 AgBr + Sc2Se3 -> 3 Ag2Se + 2 ScBr3
Formation energies (eV): AgBr -0.9735; Sc2Se3 -9.8493; Ag2Se -0.4293; ScBr3 -7.3696.
ΔE = 3×(-0.4293) + 2×(-7.3696) − 6×(-0.9735) − 1×(-9.8493) ≈ -0.34 ± 0.5 eV

2 AlN + La2Te3 -> Al2Te3 + 2 LaN
Formation energies (eV): AlN -3.26; La2Te3 -9.14; Al2Te3 -2.83; LaN -2.82.
ΔE = 1×(-2.83) + 2×(-2.82) − 2×(-3.26) − 1×(-9.14) = 7.19 ± 0.3 eV

2 ScBr3 + Lu2S3 -> Sc2S3 + 2 LuBr3
Formation energies (eV): ScBr3 -7.370; Lu2S3 -11.690; Sc2S3 -11.074; LuBr3 -7.962.
ΔE = 1×(-11.074) + 2×(-7.962) − 2×(-7.370) − 1×(-11.690) ≈ -0.57 ± 0.3 eV

3 BaO + Y2Te3 -> 3 BaTe + Y2O3
Formation energies (eV): BaO -5.729; Y2Te3 -8.413; BaTe -4.203; Y2O3 -19.940.
ΔE = 3×(-4.203) + 1×(-19.940) − 3×(-5.729) − 1×(-8.413) ≈ -6.95 ± 0.3 eV

2 Na2Se + HfF4 -> 4 NaF + HfSe2
Formation energies (eV): Na2Se -3.80; HfF4 -20.12; NaF -5.97; HfSe2 -4.61.
ΔE = 4×(-5.97) + 1×(-4.61) − 2×(-3.80) − 1×(-20.12) = -0.77 ± 0.3 eV

3 K2Se + Sc2S3 -> 3 K2S + Sc2Se3
Formation energies (eV): K2Se -3.842; Sc2S3 -11.074; K2S -3.761; Sc2Se3 -9.849.
ΔE = 3×(-3.761) + 1×(-9.849) − 3×(-3.842) − 1×(-11.074) ≈ 1.47 ± 0.4 eV

3 ZnCl2 + Al2O3 -> 3 ZnO + 2 AlCl3
Formation energies (eV): ZnCl2 -4.3531; Al2O3 -17.4626; ZnO -3.6517; AlCl3 -7.3658.
ΔE = 3×(-3.6517) + 2×(-7.3658) − 3×(-4.3531) − 1×(-17.4626) ≈ 4.84 ± 0.2 eV

3 SrSe + La2O3 -> 3 SrO + La2Se3
Formation energies (eV): SrSe -4.762; La2O3 -18.572; SrO -6.148; La2Se3 -11.515.
ΔE = 3×(-6.148) + 1×(-11.515) − 3×(-4.762) − 1×(-18.572) ≈ 2.90 ± 0.3 eV

3 Na2S + 2 NdF3 -> 6 NaF + Nd2S3
Formation energies (eV): Na2S -3.852; NdF3 -17.610; NaF -5.973; Nd2S3 -12.107.
ΔE = 6×(-5.973) + 1×(-12.107) − 3×(-3.852) − 2×(-17.610) ≈ -1.17 ± 0.4 eV